Relaxed crystal structures (computed, from a machine-learned potential, ±6 kJ/mol per atom)

### Al2CrS4
Space group Imma (No. 74), 28 atoms in the conventional cell
Cell: a = 6.897 Å, b = 7.046 Å, c = 10.422 Å
Al ×4 at 0.0000 0.2500 0.6401; neighbours 4 S at 2.27 Å
Al ×4 at 0.5000 0.5000 0.5000; neighbours 6 S at 2.41 Å
Cr ×4 at 0.2500 0.7500 0.7500; neighbours 6 S at 2.41–2.66 Å
S ×8 at 0.5000 0.5114 0.7327; neighbours 2 Al at 2.27–2.43 Å, 2 Cr at 2.41 Å
S ×8 at 0.7607 0.2500 0.9952; neighbours 3 Al at 2.28–2.41 Å, 1 Cr at 2.66 Å
Volume 126.6 Å³ per formula unit, formation energy -774 kJ/mol

### YV3Se2ClO8
Space group P2_1/m (No. 11), 30 atoms in the conventional cell
Cell: a = 7.054 Å, b = 6.476 Å, c = 9.644 Å, β = 90.67 °
Y ×2 at 0.7758 0.2500 0.2550; neighbours 8 O at 2.19–2.53 Å
V ×2 at 0.5000 0.5000 0.0000; neighbours 4 O at 1.93–2.12 Å
V ×2 at 0.5000 0.5000 0.5000; neighbours 4 O at 2.03–2.13 Å, 2 Cl at 2.57 Å
V ×2 at 0.7006 0.7500 0.7559; neighbours 4 O at 1.94–2.08 Å
Se ×2 at 0.9148 0.7500 0.0670; neighbours 3 O at 1.69–1.71 Å
Se ×2 at 0.9170 0.7500 0.4429; neighbours 3 O at 1.70–1.71 Å
Cl ×2 at 0.6226 0.2500 0.6871; neighbours 2 V at 2.57 Å
O ×2 at 0.5201 0.2500 0.1088; neighbours 3 V at 1.93–2.04 Å, 1 Y at 2.28 Å
O ×2 at 0.0734 0.2500 0.1103; neighbours 1 Se at 1.71 Å, 1 V at 2.04 Å, 1 Y at 2.53 Å
O ×2 at 0.9273 0.7500 0.6203; neighbours 1 Se at 1.71 Å, 1 V at 2.08 Å, 1 Y at 2.40 Å
O ×4 at 0.7696 0.5461 0.0941; neighbours 1 Se at 1.69 Å, 1 V at 2.12 Å, 1 Y at 2.47 Å
O ×4 at 0.2264 0.4560 0.5866; neighbours 1 Se at 1.70 Å, 1 V at 2.13 Å, 1 Y at 2.44 Å
O ×2 at 0.5117 0.2500 0.3731; neighbours 3 V at 1.94–2.03 Å, 1 Y at 2.19 Å
Volume 220.2 Å³ per formula unit, formation energy -2712 kJ/mol

### Ba2As6O11
Space group P-1 (No. 2), 38 atoms in the conventional cell
Cell: a = 8.237 Å, b = 8.934 Å, c = 9.301 Å, α = 73.87 °, β = 73.18 °, γ = 76.37 °
Ba ×2 at 0.9693 0.5594 0.7260; neighbours 10 O at 2.71–3.03 Å
Ba ×2 at 0.5412 0.4270 0.7672; neighbours 11 O at 2.70–3.62 Å
As ×2 at 0.5740 0.9069 0.8190; neighbours 3 O at 1.68–1.83 Å
As ×2 at 0.9018 0.0999 0.6939; neighbours 3 O at 1.69–1.85 Å
As ×2 at 0.1979 0.7389 0.9360; neighbours 3 O at 1.69–1.88 Å
As ×2 at 0.7052 0.7411 0.4308; neighbours 3 O at 1.69–1.89 Å
As ×2 at 0.1917 0.1763 0.9328; neighbours 3 O at 1.77–1.80 Å
As ×2 at 0.3042 0.8313 0.5673; neighbours 3 O at 1.78 Å
O ×2 at 0.9809 0.6850 0.9828; neighbours 2 As at 1.80–1.86 Å, 2 Ba at 2.94–3.03 Å
O ×2 at 0.6465 0.7934 0.9924; neighbours 2 As at 1.77–1.83 Å, 1 Ba at 2.87 Å
O ×2 at 0.6993 0.7973 0.6939; neighbours 1 As at 1.68 Å, 1 Ba at 2.71 Å
O ×2 at 0.6939 0.4353 0.9846; neighbours 1 As at 1.69 Å, 3 Ba at 2.70–2.95 Å
O ×2 at 0.8991 0.2583 0.7606; neighbours 1 As at 1.69 Å, 2 Ba at 2.80–2.97 Å
O ×2 at 0.7955 0.5622 0.5184; neighbours 1 As at 1.69 Å, 3 Ba at 2.71–2.83 Å
O ×2 at 0.6785 0.0765 0.7823; neighbours 2 As at 1.82 Å, 1 Ba at 3.05 Å
O ×2 at 0.8550 0.2072 0.5058; neighbours 2 As at 1.78–1.85 Å, 2 Ba at 2.86–3.62 Å
O ×2 at 0.2500 0.6888 0.7429; neighbours 2 As at 1.78–1.88 Å, 2 Ba at 2.88–2.94 Å
O ×2 at 0.4827 0.6951 0.4880; neighbours 2 As at 1.79–1.87 Å, 2 Ba at 2.94–3.07 Å
O ×2 at 0.7414 0.6843 0.2416; neighbours 2 As at 1.78–1.89 Å, 2 Ba at 2.77–2.85 Å
Volume 310.2 Å³ per formula unit, formation energy -3484 kJ/mol

### Ti3AlC
Space group Pm-3m (No. 221), 5 atoms in the conventional cell
Cell: a = 4.166 Å
Ti ×3 at 0.5000 0.5000 0.0000; neighbours 2 C at 2.08 Å, 8 Ti at 2.95 Å, 4 Al at 2.95 Å
Al ×1 at 0.0000 0.0000 0.0000; neighbours 12 Ti at 2.95 Å
C ×1 at 0.5000 0.5000 0.5000; neighbours 6 Ti at 2.08 Å
Volume 72.3 Å³ per formula unit, formation energy -302 kJ/mol
Same arrangement of atoms: PbNd3N, Ni3AlC, Ni3CdC, Sc3PbC

### Rb3P6N11
Space group P4_132 (No. 213), 80 atoms in the conventional cell
Cell: a = 10.465 Å
Rb ×8 at 0.4881 0.4881 0.4881; neighbours 9 N at 2.86–3.39 Å
Rb ×4 at 0.3750 0.6250 0.1250; neighbours 8 N at 3.16–3.31 Å
P ×24 at 0.1791 0.9518 0.0390; neighbours 4 N at 1.58–1.70 Å
N ×8 at 0.0492 0.0492 0.0492; neighbours 3 P at 1.70 Å, 1 Rb at 3.16 Å
N ×12 at 0.1250 0.8071 0.0571; neighbours 2 P at 1.63 Å, 4 Rb at 3.31–3.39 Å
N ×24 at 0.7768 0.5108 0.8483; neighbours 2 P at 1.58–1.61 Å, 2 Rb at 2.86–3.08 Å
Volume 286.5 Å³ per formula unit, formation energy -1316 kJ/mol

### PaPt2Cd
Space group Fm-3m (No. 225), 16 atoms in the conventional cell
Cell: a = 6.763 Å
Pa ×4 at 0.5000 0.5000 0.0000; neighbours 8 Pt at 2.93 Å, 6 Cd at 3.38 Å, 12 Pa at 4.78 Å
Cd ×4 at 0.5000 0.5000 0.5000; neighbours 8 Pt at 2.93 Å, 6 Pa at 3.38 Å
Pt ×8 at 0.7500 0.7500 0.2500; neighbours 4 Cd at 2.93 Å, 4 Pa at 2.93 Å, 6 Pt at 3.38 Å
Volume 77.3 Å³ per formula unit, formation energy -282 kJ/mol
Same arrangement of atoms: HoRh2Cd, LuScRu2, MgTbRh2, TmRu2Sn

---

Relaxed crystal structures (±1.2 kcal/mol per atom)

### LiMnPO4
Space group P-1 (No. 2), 84 atoms in the conventional cell
Cell: a = 7.449 Å, b = 8.382 Å, c = 14.545 Å, α = 89.71 °, β = 89.98 °, γ = 86.62 °
Li ×2 at 0.6452 0.0639 0.5910
Li ×2 at 0.8312 0.0831 0.2436
Li ×2 at 0.6791 0.0933 0.9184
Li ×2 at 0.1625 0.4111 0.5795
Li ×2 at 0.3175 0.4314 0.2598
Li ×2 at 0.1746 0.4253 0.9104
Mn ×2 at 0.9596 0.2442 0.0851
Mn ×2 at 0.0394 0.2347 0.4064
Mn ×2 at 0.9542 0.2030 0.7527
Mn ×2 at 0.5385 0.2659 0.0774
Mn ×2 at 0.4481 0.2301 0.7523
Mn ×2 at 0.4711 0.2691 0.4256
P ×2 at 0.7507 0.9366 0.4098
P ×2 at 0.7394 0.9155 0.7695
P ×2 at 0.7428 0.8928 0.0774
P ×2 at 0.2269 0.6149 0.4245
P ×2 at 0.2748 0.5816 0.7360
P ×2 at 0.2280 0.5628 0.0914
O ×2 at 0.3927 0.1032 0.1524
O ×2 at 0.0874 0.9827 0.6325
O ×2 at 0.2455 0.9336 0.9565
O ×2 at 0.9277 0.9312 0.8125
O ×2 at 0.3094 0.9212 0.2787
O ×2 at 0.7646 0.9067 0.5140
O ×2 at 0.7733 0.8897 0.1834
O ×2 at 0.3794 0.7202 0.4528
O ×2 at 0.7475 0.7812 0.6984
O ×2 at 0.7361 0.7771 0.3595
O ×2 at 0.8847 0.7815 0.0320
O ×2 at 0.5794 0.0418 0.3908
O ×2 at 0.4405 0.1745 0.9411
O ×2 at 0.7473 0.2799 0.1938
O ×2 at 0.7840 0.2736 0.8610
O ×2 at 0.9500 0.3222 0.5318
O ×2 at 0.7972 0.3809 0.6804
O ×2 at 0.7428 0.4058 0.0127
O ×2 at 0.8791 0.4075 0.3339
O ×2 at 0.2797 0.4241 0.7901
O ×2 at 0.5482 0.4108 0.3169
O ×2 at 0.2658 0.4406 0.4568
O ×2 at 0.3862 0.4598 0.1304
O ×2 at 0.0566 0.4752 0.1083
Volume 75.6 Å³ per formula unit, formation energy -412 kcal/mol

### Ce2Si2O7
Space group Pca2_1 (No. 29), 132 atoms in the conventional cell
Cell: a = 23.201 Å, b = 7.224 Å, c = 10.011 Å
Ce ×4 at 0.8360 0.5739 0.6367
Ce ×4 at 0.9248 0.1093 0.5054
Ce ×4 at 0.6850 0.8451 0.7343
Ce ×4 at 0.1815 0.6551 0.7652
Ce ×4 at 0.3376 0.9047 0.8573
Ce ×4 at 0.0765 0.3866 0.5045
Si ×4 at 0.5335 0.8384 0.2383
Si ×4 at 0.9170 0.1056 0.1243
Si ×4 at 0.5365 0.4094 0.2449
Si ×4 at 0.7213 0.5648 0.4355
Si ×4 at 0.7768 0.0649 0.5573
Si ×4 at 0.0785 0.3920 0.8827
O ×4 at 0.7881 0.6246 0.4040
O ×4 at 0.7758 0.0443 0.3946
O ×4 at 0.4105 0.0364 0.7207
O ×4 at 0.5074 0.5832 0.8743
O ×4 at 0.8300 0.6977 0.8810
O ×4 at 0.6054 0.2980 0.5622
O ×4 at 0.1074 0.3895 0.7333
O ×4 at 0.2183 0.4494 0.5986
O ×4 at 0.3906 0.0704 0.0449
O ×4 at 0.8244 0.2166 0.5995
O ×4 at 0.8997 0.7866 0.4628
O ×4 at 0.7110 0.1214 0.5982
O ×4 at 0.8894 0.0929 0.2746
O ×4 at 0.2171 0.6215 0.3436
O ×4 at 0.4910 0.1709 0.8854
O ×4 at 0.6061 0.4260 0.9531
O ×4 at 0.7127 0.8790 0.1476
O ×4 at 0.0068 0.6957 0.1255
O ×4 at 0.0996 0.6486 0.2898
O ×4 at 0.5126 0.0932 0.6263
O ×4 at 0.4479 0.3750 0.7017
Volume 139.8 Å³ per formula unit, formation energy -908 kcal/mol

### BaYFe2O5
Space group Pmma (No. 51), 18 atoms in the conventional cell
Cell: a = 7.949 Å, b = 3.858 Å, c = 7.501 Å
Ba ×2 at 0.5000 0.0000 0.5000
Y ×2 at 0.5000 0.0000 0.0000
Fe ×2 at 0.7500 0.5000 0.7692
Fe ×2 at 0.2500 0.5000 0.7552
O ×4 at 0.0097 0.5000 0.8116
O ×2 at 0.7500 0.0000 0.1877
O ×2 at 0.2500 0.5000 0.5046
O ×2 at 0.7500 0.0000 0.8190
Volume 115.0 Å³ per formula unit, formation energy -545 kcal/mol

### Rb2MgFe4O7
Space group Cm (No. 8), 28 atoms in the conventional cell
Cell: a = 6.041 Å, b = 9.221 Å, c = 7.191 Å, β = 93.48 °
Rb ×4 at 0.9371 0.6769 0.0349
Mg ×2 at 0.3903 0.5000 0.7739
Fe ×2 at 0.7814 0.5000 0.5889
Fe ×2 at 0.4272 0.5000 0.2746
Fe ×4 at 0.0721 0.7128 0.5172
O ×4 at 0.1177 0.8513 0.7189
O ×4 at 0.8322 0.1789 0.3730
O ×2 at 0.3311 0.5000 0.0295
O ×2 at 0.0922 0.5000 0.6418
O ×2 at 0.7345 0.5000 0.3293
Volume 199.9 Å³ per formula unit, formation energy -558 kcal/mol

### CuP7I
Space group P2_1/c (No. 14), 72 atoms in the conventional cell
Cell: a = 9.852 Å, b = 9.707 Å, c = 16.417 Å, β = 105.05 °
Cu ×4 at 0.8075 0.6459 0.6796
Cu ×4 at 0.4660 0.9215 0.6106
P ×4 at 0.3343 0.5750 0.6868
P ×4 at 0.3191 0.8406 0.4880
P ×4 at 0.9591 0.3182 0.6467
P ×4 at 0.8022 0.0361 0.7278
P ×4 at 0.5783 0.3279 0.6658
P ×4 at 0.3528 0.6122 0.4988
P ×4 at 0.1206 0.8583 0.6613
P ×4 at 0.0388 0.7297 0.5470
P ×4 at 0.1893 0.5498 0.5612
P ×4 at 0.3482 0.8045 0.6948
P ×4 at 0.0368 0.7034 0.7357
P ×4 at 0.9109 0.1441 0.5536
P ×4 at 0.6147 0.1123 0.6288
P ×4 at 0.7591 0.4303 0.6323
I ×4 at 0.6805 0.7989 0.5524
I ×4 at 0.2926 0.1892 0.6913
Volume 189.5 Å³ per formula unit, formation energy -20 kcal/mol

### YBi3
Space group I4/mmm (No. 139), 8 atoms in the conventional cell
Cell: a = 4.582 Å, c = 11.010 Å
Y ×2 at 0.5000 0.5000 0.5000
Bi ×4 at 0.5000 0.0000 0.7500
Bi ×2 at 0.0000 0.0000 0.5000
Volume 115.6 Å³ per formula unit, formation energy -40 kcal/mol